# Relaxed crystal structures (computed, ±0.04 eV/atom)

Ba2ScV3O11
Space group P2_1/c (No. 14), 68 atoms in the conventional cell
Cell: a = 12.135 Å, b = 7.641 Å, c = 10.866 Å, β = 105.18 °
Ba ×4; neighbours 12 O at 2.70–3.29 Å
Ba ×4; neighbours 11 O at 2.72–3.15 Å
Sc ×4; neighbours 6 O at 2.07–2.23 Å
V ×4; neighbours 4 O at 1.66–1.81 Å
V ×4; neighbours 4 O at 1.66–1.80 Å
V ×4; neighbours 4 O at 1.66–1.79 Å
O ×4; neighbours 1 V at 1.71 Å, 1 Sc at 2.09 Å, 2 Ba at 2.92–3.14 Å
O ×4; neighbours 1 V at 1.72 Å, 1 Sc at 2.08 Å, 2 Ba at 3.17–3.29 Å
O ×4; neighbours 2 V at 1.79 Å, 2 Ba at 2.92–3.15 Å
O ×4; neighbours 1 V at 1.66 Å, 3 Ba at 2.84–2.92 Å
O ×4; neighbours 1 V at 1.68 Å, 3 Ba at 2.72–2.82 Å
O ×4; neighbours 1 V at 1.70 Å, 1 Sc at 2.07 Å, 1 Ba at 2.88 Å
O ×4; neighbours 1 V at 1.72 Å, 1 Sc at 2.16 Å, 1 Ba at 2.85 Å
O ×4; neighbours 1 V at 1.66 Å, 2 Ba at 2.81–2.93 Å
O ×4; neighbours 1 V at 1.81 Å, 2 Sc at 2.19–2.23 Å, 1 Ba at 3.16 Å
O ×4; neighbours 1 V at 1.66 Å, 3 Ba at 2.73–3.05 Å
O ×4; neighbours 1 V at 1.67 Å, 3 Ba at 2.70–2.85 Å
Volume 243.1 Å³ per formula unit, formation energy -3.014 eV/atom

U2C4NO15
Space group P2_1/m (No. 11), 44 atoms in the conventional cell
Cell: a = 5.472 Å, b = 12.747 Å, c = 10.220 Å, β = 98.02 °
U ×4; neighbours 7 O at 1.77–3.15 Å
C ×4; neighbours 2 O at 1.25 Å, 1 C at 1.54 Å
C ×4; neighbours 2 O at 1.25 Å, 1 C at 1.54 Å
N ×2; neighbours 1 O at 1.15 Å
O ×4; neighbours 1 C at 1.25 Å, 1 U at 2.36 Å
O ×4; neighbours 1 C at 1.25 Å, 1 U at 2.34 Å
O ×4; neighbours 1 U at 1.77 Å
O ×2; neighbours 1 N at 1.15 Å, 2 U at 3.15 Å
O ×4; neighbours 1 U at 1.77 Å
O ×4; neighbours 1 C at 1.25 Å, 1 U at 2.37 Å
O ×4; neighbours 1 C at 1.25 Å, 1 U at 2.34 Å
O ×2; neighbours 1 O at 1.21 Å
O ×2; neighbours 1 O at 1.21 Å
Volume 352.9 Å³ per formula unit, formation energy -1.632 eV/atom

Li4Mn3O8
Space group R32 (No. 155), 180 atoms in the conventional cell
Cell: a = 11.549 Å, c = 13.978 Å
Li ×18; neighbours 6 O at 1.90–2.47 Å
Li ×9; neighbours 6 O at 2.06–2.22 Å
Li ×18; neighbours 4 O at 1.80–2.00 Å
Li ×3; neighbours 6 O at 2.06 Å
Mn ×9; neighbours 6 O at 1.86–1.94 Å
Mn ×9; neighbours 6 O at 1.87–1.94 Å
Mn ×18; neighbours 6 O at 1.83–1.98 Å
O ×18; neighbours 2 Mn at 1.87–1.89 Å, 3 Li at 1.90–2.22 Å
O ×18; neighbours 3 Mn at 1.94 Å, 2 Li at 1.98–2.47 Å
O ×18; neighbours 2 Mn at 1.86–1.92 Å, 3 Li at 2.00–2.07 Å
O ×18; neighbours 2 Mn at 1.88–1.91 Å, 3 Li at 1.98–2.24 Å
O ×18; neighbours 2 Li at 1.80–2.06 Å, 2 Mn at 1.83–1.87 Å
O ×6; neighbours 3 Mn at 1.98 Å, 3 Li at 2.13 Å
Volume 134.5 Å³ per formula unit, formation energy -2.116 eV/atom

CdHg4As2I4
Space group P2_1 (No. 4), 22 atoms in the conventional cell
Cell: a = 7.917 Å, b = 12.893 Å, c = 8.056 Å, β = 116.60 °
Cd ×2; neighbours 4 I at 2.76–2.82 Å
Hg ×2; neighbours 2 As at 2.49 Å, 3 I at 3.36–3.45 Å
Hg ×2; neighbours 2 As at 2.49 Å, 2 I at 3.31–3.48 Å
Hg ×2; neighbours 2 As at 2.49 Å, 4 I at 3.43–3.67 Å
Hg ×2; neighbours 2 As at 2.49 Å, 3 I at 3.44–3.58 Å
As ×2; neighbours 4 Hg at 2.49 Å
As ×2; neighbours 4 Hg at 2.49 Å
I ×2; neighbours 1 Cd at 2.77 Å, 3 Hg at 3.36–3.57 Å
I ×2; neighbours 1 Cd at 2.76 Å, 3 Hg at 3.42–3.67 Å
I ×2; neighbours 1 Cd at 2.82 Å, 3 Hg at 3.31–3.66 Å
I ×2; neighbours 1 Cd at 2.76 Å, 3 Hg at 3.45–3.58 Å
Volume 367.6 Å³ per formula unit, formation energy -0.328 eV/atom

# Crystal structures of Ba3Sc2N4 (±1.4 kcal/mol)

a) Pnna, 182.4 Å³ per formula unit, energy above the lowest 0.0 kcal/mol; a = 6.418 Å, b = 11.065 Å, c = 10.278 Å
   Ba (0.616, 0.656, 0.416): 6 N at 2.70–3.45 Å
   Ba (0.750, 0.000, 0.407): 6 N at 2.87–3.21 Å
   Sc (0.750, 0.000, 0.737): 4 N at 2.09–2.12 Å
   Sc (0.657, 0.750, 0.750): 4 N at 2.12–2.15 Å
   N (0.859, 0.854, 0.627): 2 Sc at 2.09–2.15 Å, 5 Ba at 2.78–3.45 Å
   N (0.514, 0.903, 0.837): 2 Sc at 2.12 Å, 4 Ba at 2.70–3.21 Å
b) C2/c, 179.1 Å³ per formula unit, energy above the lowest 6.2 kcal/mol; a = 11.726 Å, b = 9.627 Å, c = 6.359 Å, β = 93.5 °
   Ba (0.614, 0.348, 0.572): 6 N at 2.81–3.64 Å
   Ba (0.500, 0.098, 0.250): 6 N at 2.86–2.97 Å
   Sc (0.283, 0.887, 0.080): 4 N at 2.11–2.15 Å
   N (0.622, 0.293, 0.006): 2 Sc at 2.11–2.15 Å, 5 Ba at 2.81–3.64 Å
   N (0.320, 0.933, 0.403): 2 Sc at 2.12 Å, 4 Ba at 2.81–2.97 Å

# Crystal structures of Ba6MgSc2C2O6F14 (±5 kcal/mol)

a) P1, 571.5 Å³ per formula unit, energy above the lowest 93.9 kcal/mol; a = 5.840 Å, b = 8.804 Å, c = 11.181 Å, α = 95.0 °, β = 93.3 °, γ = 91.0 °
   Ba: 4 to 9 F at 2.43–3.21 Å, 0 to 3 O at 2.74–3.06 Å
   Mg: 3 F at 1.97–2.06 Å
   Sc: 4 to 5 F at 1.98–2.09 Å, 2 to 3 O at 2.13–2.42 Å
   C: 3 O at 1.24–1.31 Å
   O: 1 C at 1.24–1.31 Å, 2 Ba at 2.74–3.06 Å, 0 to 1 Sc at 2.13–2.42 Å
   F: 2 to 3 Ba at 2.43–3.21 Å, 0 to 1 Mg at 1.97–2.06 Å, 0 to 1 Sc at 1.98–2.09 Å
b) P1, 535.4 Å³ per formula unit, energy above the lowest 87.1 kcal/mol; a = 6.134 Å, b = 8.787 Å, c = 9.966 Å, α = 89.3 °, β = 87.0 °, γ = 86.5 °
   Ba: 4 to 9 F at 2.51–3.49 Å, 0 to 4 O at 2.63–3.26 Å
   Mg: 3 F at 1.93–2.06 Å
   Sc: 5 F at 1.98–2.19 Å, 2 O at 2.12–2.42 Å
   C: 3 O at 1.26–1.32 Å
   O: 1 C at 1.26–1.32 Å, 1 to 3 Ba at 2.63–3.26 Å, 0 to 1 Sc at 2.12–2.42 Å
   F: 0 to 1 Mg at 1.93–2.06 Å, 1 to 4 Ba at 2.51–3.49 Å, 0 to 1 Sc at 1.98–2.19 Å
c) P1, 500.8 Å³ per formula unit, energy above the lowest 73.0 kcal/mol; a = 6.318 Å, b = 8.594 Å, c = 9.440 Å, α = 95.2 °, β = 100.6 °, γ = 92.5 °
   Ba: 6 to 11 F at 2.52–3.50 Å, 0 to 3 O at 2.78–3.59 Å
   Mg: 1 F at 1.98 Å, 2 O at 2.11–2.18 Å
   Sc: 5 F at 1.98–2.12 Å, 2 O at 2.18–2.44 Å
   C: 3 O at 1.24–1.32 Å
   O: 1 C at 1.24–1.32 Å, 0 to 1 Mg at 2.11–2.18 Å, 1 to 2 Ba at 2.78–3.59 Å, 0 to 1 Sc at 2.18–2.44 Å
   F: 2 to 5 Ba at 2.52–3.50 Å, 0 to 1 Sc at 1.98–2.12 Å, 0 to 1 Mg at 1.98 Å
d) P1, 489.6 Å³ per formula unit, energy above the lowest 98.4 kcal/mol; a = 6.616 Å, b = 8.692 Å, c = 8.699 Å, α = 79.4 °, β = 86.1 °, γ = 86.0 °
   Ba: 7 to 9 F at 2.58–3.05 Å, 1 to 3 O at 2.73–3.54 Å
   Mg: 3 F at 1.94–2.06 Å
   Sc: 5 F at 2.02–2.16 Å, 2 O at 2.20 Å
   C: 3 O at 1.26–1.30 Å
   O: 1 C at 1.26–1.30 Å, 2 to 3 Ba at 2.73–3.54 Å, 0 to 1 Sc at 2.20 Å
   F: 0 to 1 Mg at 1.94–2.06 Å, 3 to 4 Ba at 2.58–3.05 Å, 0 to 1 Sc at 2.02–2.16 Å
e) P1, 490.2 Å³ per formula unit, energy above the lowest 80.7 kcal/mol; a = 6.552 Å, b = 8.605 Å, c = 8.786 Å, α = 96.6 °, β = 94.3 °, γ = 92.2 °
   Ba: 6 to 10 F at 2.54–3.35 Å, 0 to 3 O at 2.66–3.50 Å
   Mg: 3 F at 1.94–2.21 Å, 1 O at 2.30 Å
   Sc: 5 F at 2.00–2.12 Å, 2 O at 2.21 Å
   C: 3 O at 1.25–1.31 Å
   O: 1 C at 1.25–1.31 Å, 2 Ba at 2.66–3.50 Å, 0 to 1 Sc at 2.21 Å, 0 to 1 Mg at 2.30 Å
   F: 2 to 4 Ba at 2.54–3.35 Å, 0 to 1 Sc at 2.00–2.12 Å, 0 to 1 Mg at 1.94–2.21 Å
f) C2, 457.7 Å³ per formula unit, energy above the lowest 0.0 kcal/mol; a = 13.101 Å, b = 11.671 Å, c = 5.987 Å, β = 90.0 °
   Ba: 6 to 11 F at 2.56–3.46 Å, 0 to 3 O at 2.68–3.28 Å
   Mg: 1 F at 1.94 Å, 4 O at 1.95–2.15 Å
   Sc: 5 F at 2.04–2.23 Å, 2 O at 2.16–2.18 Å
   C: 3 O at 1.39–1.42 Å, 1 C at 1.56 Å
   O: 1 C at 1.39–1.42 Å, 0 to 1 Mg at 1.95–2.15 Å, 2 Ba at 2.68–3.28 Å, 0 to 1 Sc at 2.16–2.18 Å
   F: 3 to 4 Ba at 2.56–3.46 Å, 0 to 1 Sc at 2.04–2.23 Å, 0 to 1 Mg at 1.94 Å